## Relaxed crystal structure (computed, machine-learned potential, ±0.03 eV per atom)

### AgPdO2
Space group Pmmm (No. 47), 4 atoms in the conventional cell
Cell: a = 2.987 Å, b = 3.310 Å, c = 5.384 Å
Ag ×1 at 0.0000 0.0000 0.0000; neighbours 4 O at 2.14 Å
Pd ×1 at 0.5000 0.5000 0.5000; neighbours 4 O at 2.00 Å
O ×2 at 0.0000 0.5000 0.7474; neighbours 2 Pd at 2.00 Å, 2 Ag at 2.14 Å
Volume 53.2 Å³ per formula unit, formation energy -1.25 eV per formula unit